Polymorphs of ThAl2 (computed, ±1.9 kJ/mol)

1) P6/mmm, 68.9 Å³ per formula unit, energy above the lowest 0.0 kJ/mol
   Th: 12 Al at 3.27 Å, 8 Th at 4.14–4.38 Å
   Al: 3 Al at 2.53 Å, 6 Th at 3.27 Å

2) Fd-3m, 64.3 Å³ per formula unit, energy above the lowest 19.1 kJ/mol
   Th: 12 Al at 3.32 Å, 4 Th at 3.47 Å
   Al: 6 Al at 2.83 Å, 6 Th at 3.32 Å